## Relaxed crystal structure (computed, ±0.03 eV/atom)

Al2O3
Space group P1 (No. 1), 100 atoms in the conventional cell
Cell: a = 10.059 Å, b = 10.176 Å, c = 10.464 Å, α = 90.86 °, β = 91.61 °, γ = 93.21 °
Al: neighbours 4 to 6 O at 1.68–2.21 Å
O: neighbours 2 to 4 Al at 1.68–2.21 Å
Volume 53.4 Å³ per formula unit, formation energy -3.256 eV/atom


## Relaxed crystal structures (±1.2 kcal/mol per atom)

### MnV2H8P2O14
Space group P-1 (No. 2), 27 atoms in the conventional cell
Cell: a = 6.070 Å, b = 6.891 Å, c = 7.733 Å, α = 75.86 °, β = 89.82 °, γ = 82.93 °
Mn ×1 at 0.0000 0.0000 0.0000; neighbours 2 O at 2.14 Å
V ×2 at 0.1824 0.4208 0.8890; neighbours 5 O at 1.63–2.01 Å
P ×2 at 0.6427 0.1765 0.1080; neighbours 3 O at 1.56–1.62 Å
H ×2 at 0.4845 0.1028 0.7794; neighbours 1 O at 0.98 Å
H ×2 at 0.8407 0.6972 0.7588; neighbours 1 O at 0.99 Å
H ×2 at 0.4659 0.3810 0.3978; neighbours 1 O at 0.98 Å
H ×2 at 0.7064 0.8868 0.4711; neighbours 1 O at 0.97 Å
O ×2 at 0.4709 0.2514 0.9495; neighbours 1 P at 1.56 Å, 1 V at 1.97 Å
O ×2 at 0.3564 0.3809 0.4909; neighbours 1 H at 0.98 Å, 1 O at 1.44 Å
O ×2 at 0.4756 0.9797 0.7389; neighbours 1 H at 0.98 Å, 1 P at 1.62 Å
O ×2 at 0.2168 0.2390 0.4566; neighbours 1 H at 0.97 Å, 1 O at 1.44 Å
O ×2 at 0.0853 0.3711 0.1251; neighbours 1 H at 0.99 Å, 2 V at 1.88–2.01 Å
O ×2 at 0.9327 0.7377 0.1968; neighbours 1 V at 1.63 Å, 1 Mn at 2.14 Å
O ×2 at 0.3474 0.6504 0.7954; neighbours 1 P at 1.56 Å, 1 V at 1.96 Å
Volume 311.1 Å³ per formula unit, formation energy -881 kcal/mol

### ZnMn2S5
Space group P2_1/m (No. 11), 16 atoms in the conventional cell
Cell: a = 6.197 Å, b = 3.637 Å, c = 13.682 Å, β = 93.65 °
Mn ×2 at 0.9852 0.2500 0.3967; neighbours 6 S at 2.32–2.48 Å
Mn ×2 at 0.0209 0.7500 0.8998; neighbours 6 S at 2.48–2.62 Å
Zn ×2 at 0.5950 0.7500 0.1788; neighbours 4 S at 2.31–2.35 Å
S ×2 at 0.2336 0.7500 0.7473; neighbours 2 Zn at 2.31 Å, 2 Mn at 2.32–2.54 Å
S ×2 at 0.7868 0.7500 0.4624; neighbours 3 Mn at 2.32–2.40 Å
S ×2 at 0.7499 0.7500 0.0264; neighbours 1 Zn at 2.35 Å, 3 Mn at 2.48 Å
S ×2 at 0.2235 0.7500 0.1905; neighbours 1 S at 2.06 Å, 1 Zn at 2.32 Å, 2 Mn at 2.62 Å
S ×2 at 0.7809 0.2500 0.6594; neighbours 1 S at 2.06 Å, 2 Mn at 2.48 Å
Volume 153.8 Å³ per formula unit, formation energy -127 kcal/mol

### Ca19Cu24O46
Space group P1 (No. 1), 89 atoms in the conventional cell
Cell: a = 6.298 Å, b = 10.889 Å, c = 16.716 Å, α = 75.27 °, β = 89.66 °, γ = 89.79 °
Ca: neighbours 6 to 8 O at 2.24–3.12 Å
Cu: neighbours 3 to 4 O at 1.81–2.12 Å
O: neighbours 2 Cu at 1.81–2.12 Å, 2 to 3 Ca at 2.24–3.12 Å
Volume 1108.6 Å³ per formula unit, formation energy -3758 kcal/mol